# Crystal structure (calculated, from a machine-learned potential, ±3 kJ/mol per atom)

### Eu2TeO2
Space group I4/mmm (No. 139), 10 atoms in the conventional cell
Cell: a = 3.952 Å, c = 12.572 Å
Eu ×4 at 0.0000 0.0000 0.6603
Te ×2 at 0.0000 0.0000 0.0000
O ×4 at 0.5000 0.0000 0.7500
Volume 98.2 Å³ per formula unit, formation energy -1393 kJ/mol
Same arrangement of atoms: La2TeO2, Ce2TeO2